Crystal structures (computed, from a machine-learned potential, ±0.05 eV per atom)

### CsEr3Se5
Space group Pnma (No. 62), 36 atoms in the conventional cell
Cell: a = 21.976 Å, b = 4.097 Å, c = 12.167 Å
Cs ×4 at 0.0923 0.7500 0.8512; neighbours 8 Se at 3.60–4.72 Å
Er ×4 at 0.8259 0.2500 0.8026; neighbours 6 Se at 2.77–2.94 Å
Er ×4 at 0.6977 0.7500 0.9599; neighbours 6 Se at 2.76–2.93 Å
Er ×4 at 0.0526 0.2500 0.3878; neighbours 6 Se at 2.78–2.87 Å
Se ×4 at 0.5691 0.7500 0.9505; neighbours 4 Er at 2.78–2.86 Å, 1 Cs at 3.71 Å
Se ×4 at 0.9533 0.2500 0.7698; neighbours 3 Er at 2.81–2.83 Å, 3 Cs at 3.81–4.72 Å
Se ×4 at 0.8250 0.7500 0.9564; neighbours 3 Er at 2.77–2.80 Å, 2 Cs at 3.60 Å
Se ×4 at 0.6830 0.2500 0.1300; neighbours 5 Er at 2.87–2.94 Å
Se ×4 at 0.1985 0.2500 0.6925; neighbours 3 Er at 2.76–2.80 Å, 2 Cs at 3.66 Å
Volume 273.9 Å³ per formula unit, formation energy -19.17 eV per formula unit

### MgCo5SnO12
Space group P31m (No. 157), 19 atoms in the conventional cell
Cell: a = 4.858 Å, c = 9.251 Å
Mg ×1 at 0.0000 0.0000 0.7573; neighbours 6 O at 2.04–2.16 Å
Co ×3 at 0.3416 0.3416 0.4913; neighbours 6 O at 1.85–1.95 Å
Co ×2 at 0.3333 0.6667 0.9768; neighbours 6 O at 1.82–1.90 Å
Sn ×1 at 0.0000 0.0000 0.1654; neighbours 4 O at 1.95–2.00 Å
O ×3 at 0.3820 0.0000 0.1000; neighbours 2 Co at 1.90 Å, 1 Sn at 1.95 Å
O ×3 at 0.3504 0.3504 0.8783; neighbours 2 Co at 1.82 Å, 1 Mg at 2.04 Å
O ×2 at 0.6667 0.3333 0.3905; neighbours 3 Co at 1.85 Å
O ×3 at 0.6757 0.6757 0.5968; neighbours 3 Co at 1.89 Å, 1 Mg at 2.16 Å
O ×1 at 0.0000 0.0000 0.3810; neighbours 3 Co at 1.95 Å, 1 Sn at 2.00 Å
Volume 189.1 Å³ per formula unit, formation energy -26.08 eV per formula unit

### Ta2GaC
Space group P6_3/mmc (No. 194), 8 atoms in the conventional cell
Cell: a = 3.109 Å, c = 13.500 Å
Ta ×4 at 0.3333 0.6667 0.5906; neighbours 3 C at 2.17 Å, 3 Ga at 2.80 Å, 9 Ta at 3.03–3.11 Å
Ga ×2 at 0.3333 0.6667 0.2500; neighbours 6 Ta at 2.80 Å
C ×2 at 0.0000 0.0000 0.0000; neighbours 6 Ta at 2.17 Å
Volume 56.5 Å³ per formula unit, formation energy -2.55 eV per formula unit

### K2HfF6
Space group P1 (No. 1), 54 atoms in the conventional cell
Cell: a = 6.638 Å, b = 12.369 Å, c = 12.770 Å, α = 74.12 °, β = 87.99 °, γ = 84.21 °
K ×1 at 0.7606 0.7006 0.2371; neighbours 8 F at 2.61–3.32 Å
K ×1 at 0.6144 0.6744 0.5816; neighbours 6 F at 2.58–3.02 Å
K ×1 at 0.9419 0.3909 0.2525; neighbours 7 F at 2.43–3.19 Å
K ×1 at 0.1706 0.7856 0.3923; neighbours 6 F at 2.50–2.96 Å
K ×1 at 0.9236 0.5892 0.9380; neighbours 6 F at 2.54–2.96 Å
K ×1 at 0.3878 0.9437 0.0043; neighbours 7 F at 2.60–3.00 Å
K ×1 at 0.5083 0.3024 0.0484; neighbours 7 F at 2.56–3.17 Å
K ×1 at 0.4605 0.2419 0.7372; neighbours 7 F at 2.59–3.00 Å
K ×1 at 0.0425 0.0762 0.1778; neighbours 8 F at 2.63–3.31 Å
K ×1 at 0.9436 0.3358 0.5372; neighbours 7 F at 2.56–3.15 Å
K ×1 at 0.9556 0.0312 0.4550; neighbours 8 F at 2.42–3.02 Å
K ×1 at 0.4175 0.1986 0.4059; neighbours 7 F at 2.48–3.09 Å
Hf ×1 at 0.6312 0.9451 0.6901; neighbours 7 F at 1.96–2.14 Å
Hf ×1 at 0.1491 0.8424 0.7330; neighbours 7 F at 1.94–2.15 Å
Hf ×1 at 0.3756 0.5610 0.1308; neighbours 6 F at 1.95–2.06 Å
Hf ×1 at 0.4430 0.4743 0.4557; neighbours 7 F at 2.00–2.25 Å
Hf ×1 at 0.9808 0.2728 0.8972; neighbours 6 F at 1.99–2.05 Å
Hf ×1 at 0.5570 0.9654 0.2675; neighbours 7 F at 2.02–2.10 Å
F ×1 at 0.8567 0.9144 0.3182; neighbours 1 Hf at 2.10 Å, 4 K at 2.53–3.22 Å
F ×1 at 0.9361 0.9846 0.6749; neighbours 2 Hf at 2.12 Å, 1 K at 2.71 Å
F ×1 at 0.4680 0.8000 0.7418; neighbours 2 Hf at 2.13 Å, 1 K at 2.97 Å
F ×1 at 0.5512 0.8083 0.3721; neighbours 1 Hf at 2.04 Å, 3 K at 2.57–2.75 Å
F ×1 at 0.4595 0.7154 0.0751; neighbours 1 Hf at 1.98 Å, 2 K at 2.72–2.88 Å
F ×1 at 0.3153 0.9007 0.2121; neighbours 1 Hf at 2.09 Å, 3 K at 2.56–2.63 Å
F ×1 at 0.3101 0.5995 0.5130; neighbours 1 Hf at 2.00 Å, 2 K at 2.50–2.58 Å
F ×1 at 0.1659 0.8709 0.8751; neighbours 1 Hf at 1.95 Å, 1 K at 2.64 Å
F ×1 at 0.6896 0.5667 0.4284; neighbours 1 Hf at 2.06 Å, 3 K at 2.61–3.15 Å
F ×1 at 0.1490 0.8356 0.5789; neighbours 1 Hf at 1.99 Å, 2 K at 2.62–2.72 Å
F ×1 at 0.6925 0.9175 0.1415; neighbours 1 Hf at 2.02 Å, 3 K at 2.62–3.31 Å
F ×1 at 0.5917 0.4274 0.6005; neighbours 1 Hf at 2.04 Å, 3 K at 2.68–3.02 Å
F ×1 at 0.8609 0.4325 0.8527; neighbours 1 Hf at 1.99 Å, 1 K at 2.54 Å
F ×1 at 0.6687 0.5090 0.1116; neighbours 1 Hf at 2.01 Å, 4 K at 2.63–3.32 Å
F ×1 at 0.3354 0.3986 0.2014; neighbours 1 Hf at 2.00 Å, 3 K at 2.67–3.09 Å
F ×1 at 0.8408 0.8077 0.7723; neighbours 2 Hf at 2.14 Å, 1 K at 2.96 Å
F ×1 at 0.3153 0.5327 0.9924; neighbours 1 Hf at 1.95 Å, 2 K at 2.69–2.91 Å
F ×1 at 0.4416 0.5787 0.2812; neighbours 2 Hf at 2.06–2.25 Å, 1 K at 2.68 Å
F ×1 at 0.3341 0.3274 0.5396; neighbours 1 Hf at 2.03 Å, 3 K at 2.58–2.65 Å
F ×1 at 0.1644 0.6790 0.7818; neighbours 1 Hf at 1.94 Å, 1 K at 2.59 Å
F ×1 at 0.0796 0.6067 0.1442; neighbours 1 Hf at 2.00 Å, 3 K at 2.71–2.93 Å
F ×1 at 0.2592 0.3202 0.8946; neighbours 1 Hf at 1.99 Å, 2 K at 2.56–2.72 Å
F ×1 at 0.3195 0.9847 0.6668; neighbours 2 Hf at 2.09–2.15 Å
F ×1 at 0.0975 0.1148 0.9664; neighbours 1 Hf at 2.00 Å, 2 K at 2.63–2.67 Å
F ×1 at 0.1653 0.4816 0.3906; neighbours 1 Hf at 2.03 Å, 2 K at 2.72–2.86 Å
F ×1 at 0.0338 0.2599 0.7468; neighbours 1 Hf at 1.99 Å, 2 K at 2.65–2.82 Å
F ×1 at 0.9301 0.2832 0.0532; neighbours 1 Hf at 2.05 Å, 3 K at 2.67–3.19 Å
F ×1 at 0.0420 0.2238 0.3990; neighbours 4 K at 2.42–2.56 Å
F ×1 at 0.7043 0.2231 0.8981; neighbours 1 Hf at 1.99 Å, 2 K at 2.61–2.63 Å
F ×1 at 0.6261 0.3725 0.3873; neighbours 1 Hf at 2.01 Å, 3 K at 2.63–2.82 Å
F ×1 at 0.6177 0.1012 0.5947; neighbours 1 Hf at 1.98 Å, 3 K at 2.71–3.02 Å
F ×1 at 0.6759 0.1023 0.2938; neighbours 1 Hf at 2.05 Å, 3 K at 2.60–2.84 Å
F ×1 at 0.6870 0.8879 0.5604; neighbours 1 Hf at 1.98 Å, 2 K at 2.67–2.70 Å
F ×1 at 0.5913 0.9950 0.8230; neighbours 1 Hf at 1.96 Å, 2 K at 2.60–3.00 Å
F ×1 at 0.4337 0.0978 0.1448; neighbours 1 Hf at 2.05 Å, 3 K at 2.58–3.00 Å
F ×1 at 0.3266 0.0075 0.3635; neighbours 1 Hf at 2.04 Å, 4 K at 2.69–2.96 Å
Volume 167.2 Å³ per formula unit, formation energy -32.50 eV per formula unit

### TmZrSb
Space group I4/mmm (No. 139), 12 atoms in the conventional cell
Cell: a = 4.234 Å, c = 16.185 Å
Tm ×4 at 0.5000 0.5000 0.8250; neighbours 5 Sb at 3.06 Å, 4 Zr at 3.54 Å, 8 Tm at 3.85–4.23 Å
Zr ×4 at 0.5000 0.0000 0.0000; neighbours 8 Zr at 2.99–4.23 Å, 4 Sb at 3.04 Å, 4 Tm at 3.54 Å
Sb ×4 at 0.5000 0.5000 0.6349; neighbours 4 Zr at 3.04 Å, 5 Tm at 3.06 Å
Volume 72.5 Å³ per formula unit, formation energy -2.78 eV per formula unit
Same arrangement of atoms: GdZrSb, PrNdSb, TbZrSb, GdScGe

### CeSe2
Space group P1 (No. 1), 48 atoms in the conventional cell
Cell: a = 9.042 Å, b = 10.108 Å, c = 16.185 Å, α = 97.42 °, β = 102.04 °, γ = 97.90 °
Ce ×1 at 0.8906 0.9820 0.2830; neighbours 8 Se at 2.96–3.35 Å
Ce ×1 at 0.7225 0.5992 0.1382; neighbours 7 Se at 2.91–3.73 Å
Ce ×1 at 0.4806 0.3142 0.7856; neighbours 7 Se at 2.84–3.44 Å
Ce ×1 at 0.6423 0.9189 0.7175; neighbours 7 Se at 2.89–3.20 Å
Ce ×1 at 0.5056 0.2012 0.2203; neighbours 8 Se at 2.85–3.88 Å
Ce ×1 at 0.4815 0.6683 0.3306; neighbours 10 Se at 2.96–4.01 Å
Ce ×1 at 0.9699 0.2369 0.6334; neighbours 7 Se at 2.79–3.22 Å
Ce ×1 at 0.1782 0.9724 0.8107; neighbours 8 Se at 2.92–3.98 Å
Ce ×1 at 0.9030 0.4332 0.3830; neighbours 6 Se at 2.85–3.12 Å
Ce ×1 at 0.8967 0.2131 0.8995; neighbours 6 Se at 2.85–3.03 Å
Ce ×1 at 0.8548 0.6480 0.9090; neighbours 8 Se at 2.94–3.36 Å
Ce ×1 at 0.3283 0.2779 0.4505; neighbours 8 Se at 2.97–3.53 Å
Ce ×1 at 0.2571 0.6173 0.6968; neighbours 7 Se at 2.67–3.21 Å
Ce ×1 at 0.1733 0.8889 0.1188; neighbours 8 Se at 2.92–3.23 Å
Ce ×1 at 0.1124 0.3591 0.1768; neighbours 7 Se at 2.88–3.17 Å
Ce ×1 at 0.7262 0.5455 0.6294; neighbours 8 Se at 2.83–3.97 Å
Se ×1 at 0.9981 0.1769 0.4446; neighbours 4 Ce at 2.96–3.11 Å
Se ×1 at 0.2048 0.4862 0.3537; neighbours 4 Ce at 2.86–3.02 Å
Se ×1 at 0.5465 0.5272 0.9517; neighbours 1 Se at 2.42 Å, 3 Ce at 3.05–3.13 Å
Se ×1 at 0.5608 0.0882 0.8610; neighbours 4 Ce at 2.84–3.39 Å
Se ×1 at 0.8210 0.2471 0.2152; neighbours 4 Ce at 2.85–3.12 Å
Se ×1 at 0.8081 0.6964 0.3221; neighbours 4 Ce at 2.92–3.12 Å
Se ×1 at 0.8000 0.3747 0.7698; neighbours 5 Ce at 2.89–3.24 Å
Se ×1 at 0.1663 0.2606 0.8182; neighbours 4 Ce at 2.92–3.11 Å
Se ×1 at 0.0241 0.6781 0.7718; neighbours 4 Ce at 2.74–3.16 Å
Se ×1 at 0.6391 0.2445 0.5444; neighbours 1 Se at 2.40 Å, 3 Ce at 2.99–3.09 Å
Se ×1 at 0.0682 0.6361 0.1791; neighbours 1 Se at 2.36 Å, 4 Ce at 2.88–3.96 Å
Se ×1 at 0.3542 0.0682 0.0215; neighbours 1 Se at 2.35 Å, 3 Ce at 3.07–3.40 Å
Se ×1 at 0.5886 0.7502 0.5290; neighbours 1 Se at 2.39 Å, 3 Ce at 3.03–3.20 Å
Se ×1 at 0.2823 0.3496 0.6307; neighbours 4 Ce at 2.84–3.04 Å
Se ×1 at 0.8628 0.4265 0.0266; neighbours 4 Ce at 2.88–3.17 Å
Se ×1 at 0.8388 0.8520 0.0873; neighbours 4 Ce at 2.91–3.36 Å
Se ×1 at 0.4864 0.1055 0.6153; neighbours 1 Se at 2.40 Å, 3 Ce at 2.97–3.53 Å
Se ×1 at 0.5326 0.8902 0.1991; neighbours 1 Se at 2.38 Å, 5 Ce at 3.17–3.73 Å
Se ×1 at 0.4316 0.4632 0.1692; neighbours 4 Ce at 2.97–3.03 Å
Se ×1 at 0.9200 0.9667 0.6562; neighbours 3 Ce at 2.79–3.03 Å
Se ×1 at 0.5946 0.9940 0.3452; neighbours 1 Se at 2.38 Å, 3 Ce at 3.06–3.27 Å
Se ×1 at 0.2987 0.8708 0.6655; neighbours 3 Ce at 2.67–3.00 Å
Se ×1 at 0.3656 0.6710 0.9019; neighbours 2 Se at 2.38–2.42 Å, 2 Ce at 3.21–3.98 Å
Se ×1 at 0.1869 0.8144 0.2922; neighbours 1 Se at 2.36 Å, 3 Ce at 2.98–3.35 Å
Se ×1 at 0.5821 0.4044 0.3807; neighbours 5 Ce at 2.87–3.97 Å
Se ×1 at 0.8963 0.9289 0.8770; neighbours 4 Ce at 2.85–3.06 Å
Se ×1 at 0.5827 0.6489 0.7685; neighbours 5 Ce at 2.89–3.44 Å
Se ×1 at 0.2120 0.1312 0.2659; neighbours 5 Ce at 2.92–3.17 Å
Se ×1 at 0.4105 0.5686 0.5526; neighbours 1 Se at 2.39 Å, 4 Ce at 2.92–4.01 Å
Se ×1 at 0.1305 0.1463 0.0435; neighbours 1 Se at 2.35 Å, 4 Ce at 2.89–3.88 Å
Se ×1 at 0.1937 0.6373 0.9937; neighbours 1 Se at 2.38 Å, 2 Ce at 3.09–3.11 Å
Se ×1 at 0.9893 0.5200 0.5636; neighbours 4 Ce at 2.83–3.21 Å
Volume 88.4 Å³ per formula unit, formation energy -5.16 eV per formula unit

### Pb5As3ClO12
Space group P6_3/m (No. 176), 42 atoms in the conventional cell
Cell: a = 10.222 Å, c = 7.319 Å
As ×6 at 0.3818 0.9720 0.7500; neighbours 4 O at 1.68–1.70 Å
Pb ×6 at 0.2542 0.0135 0.2500; neighbours 5 O at 2.34–2.62 Å, 2 Cl at 3.12 Å
Pb ×4 at 0.6667 0.3333 0.5060; neighbours 9 O at 2.51–2.91 Å
Cl ×2 at 0.0000 0.0000 0.0000; neighbours 6 Pb at 3.12 Å
O ×12 at 0.9069 0.6402 0.0665; neighbours 1 As at 1.69 Å, 3 Pb at 2.59–2.91 Å
O ×6 at 0.5045 0.8396 0.2500; neighbours 1 As at 1.68 Å, 2 Pb at 2.51 Å
O ×6 at 0.5165 0.1184 0.2500; neighbours 1 As at 1.70 Å, 3 Pb at 2.34–2.71 Å
Volume 331.2 Å³ per formula unit, formation energy -30.78 eV per formula unit
Same arrangement of atoms: Pb5P3ClO12, Pb5P3IO12, Pb5V3ClO12, Pb5As3BrO12

### Li2CoSi4O10
Space group P2_1/m (No. 11), 68 atoms in the conventional cell
Cell: a = 10.912 Å, b = 7.548 Å, c = 11.060 Å, β = 111.03 °
Li ×2 at 0.9115 0.7500 0.1056; neighbours 4 O at 2.07–2.09 Å
Li ×2 at 0.9676 0.7500 0.4020; neighbours 5 O at 2.13–2.22 Å
Li ×2 at 0.6336 0.7500 0.6606; neighbours 4 O at 2.17–2.30 Å
Li ×2 at 0.6135 0.7500 0.0536; neighbours 4 O at 2.05–2.15 Å
Co ×4 at 0.7891 0.9817 0.2227; neighbours 4 O at 1.95–1.99 Å
Si ×4 at 0.9098 0.9540 0.7596; neighbours 4 O at 1.58–1.65 Å
Si ×4 at 0.7383 0.0451 0.9126; neighbours 4 O at 1.58–1.66 Å
Si ×4 at 0.7598 0.4519 0.4898; neighbours 4 O at 1.58–1.64 Å
Si ×4 at 0.4721 0.4472 0.7243; neighbours 4 O at 1.59–1.64 Å
O ×2 at 0.9499 0.7500 0.8016; neighbours 2 Si at 1.62 Å
O ×4 at 0.7786 0.9464 0.6264; neighbours 2 Si at 1.64 Å, 1 Li at 2.30 Å
O ×2 at 0.8144 0.2500 0.5269; neighbours 2 Si at 1.63 Å, 1 Li at 2.22 Å
O ×4 at 0.8671 0.4574 0.8722; neighbours 2 Si at 1.62 Å
O ×4 at 0.9751 0.9337 0.2564; neighbours 1 Si at 1.58 Å, 1 Co at 1.96 Å, 2 Li at 2.09–2.15 Å
O ×2 at 0.7021 0.2500 0.9309; neighbours 2 Si at 1.63 Å
O ×4 at 0.7594 0.9302 0.0379; neighbours 1 Si at 1.58 Å, 1 Co at 1.99 Å, 2 Li at 2.07–2.15 Å
O ×4 at 0.8353 0.9529 0.4095; neighbours 1 Si at 1.58 Å, 1 Co at 1.96 Å, 1 Li at 2.13 Å
O ×4 at 0.6181 0.5388 0.7869; neighbours 2 Si at 1.64 Å, 1 Li at 2.17 Å
O ×2 at 0.4912 0.2500 0.6760; neighbours 2 Si at 1.62 Å
O ×4 at 0.3979 0.9405 0.5924; neighbours 2 Si at 1.63 Å
O ×4 at 0.6005 0.9494 0.1742; neighbours 1 Si at 1.59 Å, 1 Co at 1.95 Å, 1 Li at 2.05 Å
Volume 212.5 Å³ per formula unit, formation energy -46.78 eV per formula unit